## Crystal structures (computed, ±0.05 eV/atom)

### SrRhIn2
Space group Cmcm (No. 63), 16 atoms in the conventional cell
Cell: a = 4.345 Å, b = 10.848 Å, c = 7.892 Å
Sr ×4; neighbours 3 Rh at 3.01–3.24 Å, 10 In at 3.39–3.54 Å, 4 Sr at 4.16–4.35 Å
In ×8; neighbours 3 Rh at 2.76 Å, 4 In at 3.10–3.45 Å, 5 Sr at 3.39–3.54 Å
Rh ×4; neighbours 6 In at 2.76 Å, 3 Sr at 3.01–3.24 Å
Volume 93.0 Å³ per formula unit, formation energy −0.552 eV/atom

### BaEuBiSnO6
Space group F-43m (No. 216), 40 atoms in the conventional cell
Cell: a = 8.398 Å
Ba ×4; neighbours 12 O at 2.97 Å
Eu ×4; neighbours 12 O at 2.97 Å
Sn ×4; neighbours 6 O at 2.04 Å
Bi ×4; neighbours 6 O at 2.16 Å
O ×24; neighbours 1 Sn at 2.04 Å, 1 Bi at 2.16 Å, 2 Ba at 2.97 Å, 2 Eu at 2.97 Å
Volume 148.1 Å³ per formula unit, formation energy −2.189 eV/atom
Same arrangement of atoms: CaEuZrSnO6, BaEuYWO6, NaLaGdSbO6, KPrVWO6

### CoUS3
Space group Pnma (No. 62), 20 atoms in the conventional cell
Cell: a = 6.965 Å, b = 8.581 Å, c = 5.929 Å
U ×4; neighbours 9 S at 2.68–3.56 Å
Co ×4; neighbours 6 S at 2.30–2.51 Å
S ×8; neighbours 2 Co at 2.36–2.51 Å, 3 U at 2.74–2.94 Å
S ×4; neighbours 2 Co at 2.30 Å, 3 U at 2.68–3.56 Å
Volume 88.6 Å³ per formula unit, formation energy −1.289 eV/atom

### NiV2H6P2O13
Space group Pc (No. 7), 96 atoms in the conventional cell
Cell: a = 9.515 Å, b = 9.894 Å, c = 10.442 Å, β = 91.57 °
V ×2; neighbours 6 O at 1.82–2.30 Å
V ×2; neighbours 5 O at 1.78–2.10 Å
V ×2; neighbours 6 O at 1.90–2.20 Å
V ×2; neighbours 6 O at 1.92–2.15 Å
Ni ×2; neighbours 5 O at 1.98–2.07 Å
Ni ×2; neighbours 6 O at 1.95–2.34 Å
P ×2; neighbours 4 O at 1.50–1.63 Å
P ×2; neighbours 4 O at 1.52–1.55 Å
P ×2; neighbours 4 O at 1.52–1.55 Å
P ×2; neighbours 4 O at 1.49–1.65 Å
H ×2; neighbours 1 O at 0.99 Å
H ×2; neighbours 1 O at 1.01 Å
H ×2; neighbours 1 O at 1.02 Å
H ×2; neighbours 1 O at 0.99 Å
H ×2; neighbours 1 H at 0.74 Å
H ×2; neighbours 1 H at 0.74 Å
H ×2; neighbours 1 H at 0.74 Å
H ×2; neighbours 1 H at 0.74 Å
H ×2; neighbours 1 O at 0.97 Å
H ×2; neighbours 1 O at 0.98 Å
H ×2; neighbours 1 O at 0.97 Å
H ×2; neighbours 1 O at 0.97 Å
O ×2; neighbours 1 H at 0.97 Å, 1 P at 1.65 Å, 1 V at 2.20 Å
O ×2; neighbours 1 P at 1.52 Å, 1 V at 1.90 Å
O ×2; neighbours 1 P at 1.52 Å, 1 V at 1.92 Å
O ×2; neighbours 1 H at 0.98 Å, 1 P at 1.63 Å, 1 V at 2.15 Å
O ×2; neighbours 1 P at 1.53 Å, 1 Ni at 2.07 Å, 1 V at 2.10 Å
O ×2; neighbours 1 P at 1.55 Å, 1 Ni at 2.03 Å, 1 V at 2.03 Å
O ×2; neighbours 1 P at 1.55 Å, 1 Ni at 2.02 Å, 1 V at 2.08 Å
O ×2; neighbours 1 P at 1.53 Å, 1 Ni at 2.03 Å, 1 V at 2.08 Å
O ×2; neighbours 1 P at 1.50 Å, 1 V at 2.10 Å
O ×2; neighbours 1 P at 1.54 Å, 1 V at 1.98 Å
O ×2; neighbours 1 P at 1.54 Å, 1 V at 2.05 Å
O ×2; neighbours 1 P at 1.50 Å, 1 V at 2.02 Å
O ×2; neighbours 2 V at 1.82–1.95 Å, 1 Ni at 2.00 Å
O ×2; neighbours 2 V at 1.78–1.96 Å, 1 Ni at 1.98 Å
O ×2; neighbours 1 H at 0.97 Å, 1 Ni at 1.98 Å, 1 V at 1.99 Å
O ×2; neighbours 1 H at 0.97 Å, 1 V at 1.92 Å, 1 Ni at 1.95 Å
O ×2; neighbours 1 P at 1.50 Å, 1 V at 1.98 Å
O ×2; neighbours 1 P at 1.52 Å, 1 V at 1.99 Å
O ×2; neighbours 1 P at 1.52 Å, 1 V at 1.95 Å
O ×2; neighbours 1 P at 1.49 Å, 1 V at 2.03 Å
O ×2; neighbours 1 H at 1.02 Å, 1 O at 1.43 Å, 1 Ni at 2.06 Å
O ×2; neighbours 1 H at 0.99 Å, 1 O at 1.44 Å, 1 V at 2.30 Å
O ×2; neighbours 1 H at 0.99 Å, 1 O at 1.42 Å
O ×2; neighbours 1 H at 1.01 Å, 1 O at 1.43 Å, 1 Ni at 2.18 Å
O ×2; neighbours 2 O at 1.43 Å
O ×2; neighbours 2 O at 1.42 Å, 1 Ni at 2.34 Å
Volume 245.6 Å³ per formula unit, formation energy −1.552 eV/atom

### H4PBr
Space group P4/nmm (No. 129), 12 atoms in the conventional cell
Cell: a = 5.936 Å, c = 4.331 Å
P ×2; neighbours 4 H at 1.40 Å
H ×8; neighbours 1 P at 1.40 Å
Br ×2
Volume 76.3 Å³ per formula unit, formation energy −0.222 eV/atom
Same arrangement of atoms: H4PI

### Zn2AsO5
Space group P-1 (No. 2), 16 atoms in the conventional cell
Cell: a = 5.584 Å, b = 5.812 Å, c = 6.692 Å, α = 77.18 °, β = 76.58 °, γ = 89.36 °
Zn ×2; neighbours 5 O at 1.95–2.24 Å
Zn ×2; neighbours 5 O at 1.95–2.19 Å
As ×2; neighbours 4 O at 1.66–1.70 Å
O ×2; neighbours 1 As at 1.66 Å, 1 Zn at 1.95 Å
O ×2; neighbours 1 As at 1.68 Å, 2 Zn at 2.00–2.05 Å
O ×2; neighbours 1 As at 1.69 Å, 2 Zn at 1.99–2.12 Å
O ×2; neighbours 1 As at 1.70 Å, 2 Zn at 1.95–2.19 Å
O ×2; neighbours 3 Zn at 2.01–2.24 Å
Volume 102.9 Å³ per formula unit, formation energy −1.430 eV/atom